Polymorphs of LiV2S4 (calculated, ±1.1 kcal/mol)

1) Fd-3m, 122.3 Å³ per formula unit, relative energy 1.4 kcal/mol; a = 9.928 Å; origin choice 2
   Li (0.125, 0.625, 0.125): 4 S at 2.29 Å
   V (0.000, 0.750, 0.750): 6 S at 2.41 Å
   S (0.242, 0.508, 0.508): 1 Li at 2.29 Å, 3 V at 2.41 Å

2) Imma, 114.4 Å³ per formula unit, relative energy 0.0 kcal/mol; a = 6.837 Å, b = 6.926 Å, c = 9.660 Å
   Li (0.000, 0.500, 0.500): 6 S at 2.45–2.47 Å
   V (0.750, 0.250, 0.750): 6 S at 2.40 Å
   V (0.500, 0.500, 0.500): 6 S at 2.38–2.40 Å
   S (0.000, 0.506, 0.246): 3 V at 2.38–2.40 Å, 1 Li at 2.45 Å
   S (0.743, 0.250, 0.500): 3 V at 2.40 Å, 2 Li at 2.47 Å

Average voltages against Al, lowest structures at 0 K (±0.12 V)

composition without Al  step              Al per unit of it  voltage against Al metal (V)
VS2                     VS2 to AlV4S8     0 to 0.25          1.24
CuSeS                   CuSeS to CuAlSeS  0 to 1             1.09
CuSe2                   CuSe2 to CuAlSe2  0 to 1             0.96
CuTe2                   CuTe2 to CuAlTe2  0 to 1             0.58

Crystal structures (±0.03 eV/atom)

### MgV4S8
Space group F-43m (No. 216), 52 atoms in the conventional cell
Cell: a = 9.861 Å
Mg ×4 at 0.2500 0.7500 0.7500; neighbours 4 S at 2.20 Å
V ×16 at 0.1013 0.6013 0.8987; neighbours 6 S at 2.28–2.75 Å, 3 V at 2.83 Å
S ×16 at 0.6270 0.6270 0.6270; neighbours 3 V at 2.28 Å
S ×16 at 0.6209 0.3791 0.8791; neighbours 1 Mg at 2.20 Å, 3 V at 2.75 Å
Volume 239.7 Å³ per formula unit, formation energy -0.667 eV/atom

---

### MgV2S5
Space group Pmmn (No. 59), 16 atoms in the conventional cell, origin choice 2
Cell: a = 3.819 Å, b = 14.472 Å, c = 5.994 Å
Mg ×2 at 0.2500 0.7500 0.3783; neighbours 8 S at 2.53–3.02 Å
V ×4 at 0.7500 0.5986 0.9335; neighbours 5 S at 2.11–2.42 Å
S ×2 at 0.2500 0.2500 0.8990; neighbours 2 V at 2.41 Å, 2 Mg at 2.53 Å
S ×4 at 0.2500 0.5655 0.1440; neighbours 3 V at 2.34–2.42 Å, 1 Mg at 3.02 Å
S ×4 at 0.7500 0.8560 0.5989; neighbours 1 V at 2.11 Å, 2 Mg at 2.78 Å
Volume 165.6 Å³ per formula unit, formation energy -0.864 eV/atom

---

### MgV2S4
Space group P-6m2 (No. 187), 7 atoms in the conventional cell
Cell: a = 3.222 Å, c = 14.254 Å
Mg ×1 at 0.0000 0.0000 0.5000; neighbours 2 S at 2.55 Å
V ×2 at 0.6667 0.3333 0.7811; neighbours 6 S at 2.35 Å
S ×2 at 0.0000 0.0000 0.6788; neighbours 3 V at 2.36 Å, 1 Mg at 2.55 Å
S ×2 at 0.3333 0.6667 0.8818; neighbours 3 V at 2.35 Å
Volume 128.2 Å³ per formula unit, formation energy -0.875 eV/atom

MgEVS4 (Imma), E = Sc, Y and La

| compound | a (Å) | b (Å) | c (Å) | volume per formula unit (Å³) | E–S distance (Å) | energy of formation (eV/atom) |
| --- | --- | --- | --- | --- | --- | --- |
| MgScVS4 | 7.372 | 7.398 | 10.337 | 140.9 | 2.55 | -1.642 |
| MgYVS4 | 7.478 | 7.616 | 10.587 | 150.7 | 2.67 | -1.673 |
| MgLaVS4 | 7.593 | 7.860 | 10.852 | 161.9 | 2.80 | -1.570 |

Polymorphs of LiV2S3O12 (±7 meV/atom)

A) P2_1/c, 215.7 Å³ per formula unit, energy above the lowest 0 meV/atom; a = 8.316 Å, b = 8.733 Å, c = 14.438 Å, β = 124.6 °
   Li: 4 O at 1.94–1.97 Å
   V: 6 O at 1.98–2.15 Å
   S: 4 O at 1.44–1.48 Å
   O: 1 S at 1.44–1.48 Å, 1 V at 1.98–2.15 Å, 0 to 1 Li at 1.94–1.97 Å

B) P-1, 222.4 Å³ per formula unit, energy above the lowest 9 meV/atom; a = 8.549 Å, b = 8.551 Å, c = 8.553 Å, α = 90.0 °, β = 119.8 °, γ = 119.7 °
   Li: 6 O at 2.22–2.31 Å
   V: 6 O at 1.96–2.11 Å
   S: 4 O at 1.44–1.50 Å
   O: 1 S at 1.44–1.50 Å, 1 V at 1.96–2.11 Å, 0 to 1 Li at 2.22–2.31 Å

Polymorphs of Li3VS4 (±1.2 kcal/mol)

1) Pmn2_1, 161.4 Å³ per formula unit, energy above the lowest 0.0 kcal/mol; a = 7.681 Å, b = 6.691 Å, c = 6.281 Å
   Li: 4 S at 2.41–2.46 Å
   V: 4 S at 2.15 Å
   S: 1 V at 2.15 Å, 3 Li at 2.41–2.46 Å
2) P-43m, 200.8 Å³ per formula unit, energy above the lowest 0.7 kcal/mol; a = 5.856 Å
   Li: 4 S at 2.43 Å
   V: 4 S at 2.15 Å
   S: 1 V at 2.15 Å, 3 Li at 2.43 Å
3) P2_1/c, 150.2 Å³ per formula unit, energy above the lowest 0.2 kcal/mol; a = 7.127 Å, b = 6.914 Å, c = 12.202 Å, β = 92.3 °
   Li: 4 to 6 S at 2.42–2.82 Å
   V: 4 S at 2.11–2.19 Å
   S: 1 V at 2.11–2.19 Å, 3 to 4 Li at 2.42–2.82 Å
4) Fdd2, 146.1 Å³ per formula unit, energy above the lowest 1.6 kcal/mol; a = 24.804 Å, b = 25.695 Å, c = 7.334 Å
   Li: 4 to 6 S at 2.47–2.91 Å
   V: 4 S at 2.12–2.17 Å
   S: 1 V at 2.12–2.17 Å, 3 to 5 Li at 2.47–2.91 Å
5) P-42_1c, 145.8 Å³ per formula unit, energy above the lowest 1.5 kcal/mol; a = 12.682 Å, c = 7.250 Å
   Li: 4 to 6 S at 2.50–2.74 Å
   V: 4 S at 2.11–2.18 Å
   S: 1 V at 2.11–2.18 Å, 3 to 5 Li at 2.50–2.74 Å

Mg2E3VS8 (R-3m), E = La, Sm, Dy and Lu (±3 kJ/mol per atom)

{"compound": "Mg2La3VS8", "a (Å)": "8.017", "c (Å)": "19.173", "E–S distance (Å)": "2.81", "formation energy (kJ/mol)": "-2444"}
{"compound": "Mg2Sm3VS8", "a (Å)": "7.831", "c (Å)": "18.771", "E–S distance (Å)": "2.72", "formation energy (kJ/mol)": "-2496"}
{"compound": "Mg2Dy3VS8", "a (Å)": "7.740", "c (Å)": "18.568", "E–S distance (Å)": "2.68", "formation energy (kJ/mol)": "-2578"}
{"compound": "Mg2Lu3VS8", "a (Å)": "7.632", "c (Å)": "18.422", "E–S distance (Å)": "2.63", "formation energy (kJ/mol)": "-2591"}

Average voltages against Na, lowest structures at 0 K (±0.13 V)

composition without Na  step                        Na per unit of it  voltage against Na metal (V)
VS2O8                   VS2O8 to NaVS2O8            0 to 1             5.08
V2C4SO16                Na4V2C4SO16 to Na6V2C4SO16  4 to 6             2.61
Mn2TeO6                 Mn2TeO6 to Na3Mn4Te2O12     0 to 1.5           2.92
BiS2                    BiS2 to NaBiS2              0 to 1             2.35
CoS2                    CoS2 to Na2CoS2             0 to 2             1.65
CuFeS2                  CuFeS2 to NaCuFeS2          0 to 1             1.77